LiPt2Sn polymorphs (calculated, machine-learned potential, ±3 kJ/mol)

A) P1, 65.7 Å³ per formula unit, relative energy 58.6 kJ/mol
   Li: 6 Pt at 2.62–2.71 Å, 2 Li at 2.93 Å, 3 Sn at 3.05–3.11 Å
   Sn: 6 Pt at 2.60–2.78 Å, 2 Sn at 2.93 Å, 3 Li at 3.05–3.11 Å
   Pt: 3 Li at 2.68–2.71 Å, 3 Sn at 2.69 Å, 5 Pt at 2.82–2.93 Å
   Pt: 3 Sn at 2.60–2.78 Å, 3 Li at 2.62–2.71 Å, 5 Pt at 2.82–2.93 Å
B) Fm-3m, 60.8 Å³ per formula unit, relative energy 0.0 kJ/mol
   Li: 8 Pt at 2.70 Å, 6 Sn at 3.12 Å
   Sn: 8 Pt at 2.70 Å, 6 Li at 3.12 Å
   Pt: 4 Li at 2.70 Å, 4 Sn at 2.70 Å, 6 Pt at 3.12 Å